Relaxed crystal structure (calculated, from a machine-learned potential, ±0.7 kcal/mol per atom)

### K2PSe3
Space group P2_1/c (No. 14), 48 atoms in the conventional cell
Cell: a = 13.529 Å, b = 12.248 Å, c = 8.711 Å, β = 91.26 °
K ×4 at 0.0852 0.7376 0.7706; neighbours 7 Se at 3.26–3.94 Å
K ×4 at 0.1855 0.4304 0.1765; neighbours 8 Se at 3.30–4.17 Å
K ×4 at 0.5665 0.2063 0.8374; neighbours 8 Se at 3.28–3.89 Å
K ×4 at 0.2920 0.1079 0.2192; neighbours 7 Se at 3.27–3.63 Å
P ×4 at 0.4313 0.0076 0.5715; neighbours 3 Se at 2.17–2.19 Å, 1 P at 2.27 Å
P ×4 at 0.0696 0.4709 0.5628; neighbours 3 Se at 2.18 Å, 1 P at 2.27 Å
Se ×4 at 0.3912 0.3202 0.0495; neighbours 1 P at 2.18 Å, 5 K at 3.27–3.43 Å
Se ×4 at 0.4679 0.5378 0.3065; neighbours 1 P at 2.17 Å, 5 K at 3.28–4.17 Å
Se ×4 at 0.3191 0.5991 0.9656; neighbours 1 P at 2.19 Å, 5 K at 3.30–3.94 Å
Se ×4 at 0.1880 0.9172 0.9996; neighbours 1 P at 2.19 Å, 5 K at 3.26–3.89 Å
Se ×4 at 0.0413 0.0277 0.3085; neighbours 1 P at 2.18 Å, 5 K at 3.30–3.75 Å
Se ×4 at 0.0964 0.1950 0.9809; neighbours 1 P at 2.19 Å, 5 K at 3.30–3.55 Å
Volume 180.4 Å³ per formula unit, formation energy -133 kcal/mol